# Crystal structures (calculated, ±0.03 eV/atom)

Li12Mn2Fe3O16
Space group P1 (No. 1), 33 atoms in the conventional cell
Cell: a = 5.691 Å, b = 5.696 Å, c = 9.454 Å, α = 91.38 °, β = 90.26 °, γ = 119.04 °
Li ×1 at 0.8421 0.6882 0.0421; neighbours 6 O at 1.95–2.11 Å
Li ×1 at 0.9915 0.0198 0.4858; neighbours 4 O at 1.82–1.87 Å
Li ×1 at 0.8135 0.1524 0.7713; neighbours 6 O at 1.96–2.30 Å
Li ×1 at 0.1735 0.3548 0.2663; neighbours 6 O at 1.94–2.24 Å
Li ×1 at 0.1960 0.4205 0.5202; neighbours 5 O at 1.90–2.25 Å
Li ×1 at 0.8419 0.1804 0.0209; neighbours 6 O at 1.94–2.24 Å
Li ×1 at 0.3172 0.1552 0.7717; neighbours 6 O at 1.99–2.20 Å
Li ×1 at 0.3048 0.6264 0.7652; neighbours 6 O at 2.01–2.31 Å
Li ×1 at 0.3549 0.1869 0.0155; neighbours 6 O at 1.93–2.43 Å
Li ×1 at 0.6206 0.7996 0.5582; neighbours 6 O at 1.84–2.39 Å
Li ×1 at 0.6825 0.3582 0.2553; neighbours 6 O at 2.00–2.30 Å
Li ×1 at 0.1605 0.8094 0.5625; neighbours 6 O at 1.83–2.34 Å
Mn ×1 at 0.6326 0.3000 0.5308; neighbours 6 O at 1.77–2.31 Å
Mn ×1 at 0.3344 0.6725 0.0164; neighbours 6 O at 1.77–2.06 Å
Fe ×1 at 0.6582 0.8440 0.2790; neighbours 6 O at 1.83–1.94 Å
Fe ×1 at 0.8185 0.6534 0.7872; neighbours 6 O at 1.76–2.12 Å
Fe ×1 at 0.1743 0.8506 0.2783; neighbours 6 O at 1.86–2.15 Å
O ×1 at 0.8074 0.1646 0.3998; neighbours 5 Li at 1.82–2.39 Å, 1 Fe at 1.94 Å, 1 Mn at 1.96 Å
O ×1 at 0.1800 0.3601 0.9225; neighbours 1 Mn at 1.77 Å, 5 Li at 1.93–2.30 Å
O ×1 at 0.4978 0.0160 0.6395; neighbours 1 Mn at 1.77 Å, 5 Li at 1.83–2.31 Å
O ×1 at 0.5118 0.5522 0.1567; neighbours 1 Fe at 1.83 Å, 4 Li at 1.99–2.23 Å, 1 Mn at 1.99 Å
O ×1 at 0.3219 0.1611 0.4039; neighbours 5 Li at 1.83–2.34 Å, 1 Fe at 1.92 Å, 1 Mn at 1.94 Å
O ×1 at 0.6465 0.8188 0.9041; neighbours 1 Mn at 1.90 Å, 1 Fe at 1.98 Å, 4 Li at 2.08–2.13 Å
O ×1 at 0.6836 0.3696 0.8929; neighbours 1 Fe at 1.76 Å, 5 Li at 2.03–2.14 Å
O ×1 at 0.9535 0.4751 0.6413; neighbours 4 Li at 1.86–2.09 Å, 1 Mn at 1.89 Å, 1 Fe at 2.06 Å
O ×1 at 0.3371 0.6979 0.3860; neighbours 2 Fe at 1.86–1.91 Å, 4 Li at 1.90–2.19 Å
O ×1 at 0.0388 0.5557 0.1537; neighbours 1 Fe at 1.86 Å, 4 Li at 1.95–2.22 Å, 1 Mn at 1.98 Å
O ×1 at 0.4880 0.4720 0.6428; neighbours 4 Li at 1.84–2.02 Å, 1 Mn at 1.87 Å, 1 Fe at 2.12 Å
O ×1 at 0.1720 0.8235 0.9057; neighbours 1 Mn at 1.87 Å, 4 Li at 2.06–2.11 Å, 1 Fe at 2.07 Å
O ×1 at 0.8102 0.6792 0.3965; neighbours 4 Li at 1.87–2.34 Å, 2 Fe at 1.92–2.15 Å, 1 Mn at 2.31 Å
O ×1 at 0.5102 0.0023 0.1522; neighbours 2 Fe at 1.93–2.07 Å, 3 Li at 2.00–2.12 Å, 1 Mn at 2.06 Å
O ×1 at 0.9618 0.9458 0.6744; neighbours 1 Fe at 1.83 Å, 5 Li at 1.83–2.01 Å
O ×1 at 0.9874 0.9945 0.1815; neighbours 2 Fe at 1.88–1.89 Å, 4 Li at 1.94–2.43 Å
Volume 267.8 Å³ per formula unit, formation energy −1.916 eV/atom

Li2MnFeO4
Space group P-1 (No. 2), 8 atoms in the conventional cell
Cell: a = 2.976 Å, b = 5.032 Å, c = 5.046 Å, α = 107.91 °, β = 91.62 °, γ = 92.40 °
Li ×1 at 0.0000 0.0000 0.0000; neighbours 6 O at 2.07–2.26 Å
Li ×1 at 0.5000 0.5000 0.0000; neighbours 6 O at 2.12–2.15 Å
Mn ×1 at 0.5000 0.0000 0.5000; neighbours 6 O at 1.92–2.22 Å
Fe ×1 at 0.0000 0.5000 0.5000; neighbours 6 O at 1.99–2.07 Å
O ×2 at 0.0396 0.7527 0.2641; neighbours 2 Mn at 1.92–2.22 Å, 1 Fe at 1.99 Å, 3 Li at 2.09–2.15 Å
O ×2 at 0.4832 0.2531 0.2763; neighbours 1 Mn at 1.95 Å, 2 Fe at 2.02–2.07 Å, 3 Li at 2.07–2.26 Å
Volume 71.8 Å³ per formula unit, formation energy −2.071 eV/atom

Li3MnFe3O8
Space group P6_3mc (No. 186), 30 atoms in the conventional cell
Cell: a = 5.769 Å, c = 9.383 Å
Li ×6 at 0.8266 0.6532 0.5562; neighbours 6 O at 1.95–2.20 Å
Mn ×2 at 0.6667 0.3333 0.0152; neighbours 6 O at 1.93 Å
Fe ×6 at 0.8320 0.6640 0.2885; neighbours 6 O at 1.98–2.05 Å
O ×6 at 0.8312 0.6625 0.9082; neighbours 1 Mn at 1.93 Å, 2 Fe at 2.02 Å, 2 Li at 2.20 Å
O ×6 at 0.9606 0.4803 0.1484; neighbours 1 Mn at 1.93 Å, 2 Li at 1.95 Å, 2 Fe at 2.05 Å
O ×2 at 0.6667 0.3333 0.4042; neighbours 3 Fe at 1.98 Å, 3 Li at 2.14 Å
O ×2 at 0.0000 0.0000 0.6775; neighbours 3 Fe at 1.98 Å, 3 Li at 2.07 Å
Volume 135.2 Å³ per formula unit, formation energy −1.915 eV/atom
Same arrangement of atoms: Li3Co3TiO8, Li3Co3NiO8, Li3Fe3TiO8